Relaxed crystal structures (computed, ±5 kJ/mol per atom)

WIr4
Space group R-3m (No. 166), 15 atoms in the conventional cell
Cell: a = 2.723 Å, c = 33.484 Å
Ir ×6 at 0.0000 0.0000 0.3999; neighbours 9 Ir at 2.72–2.75 Å, 3 W at 2.73 Å
Ir ×6 at 0.3333 0.6667 0.4674; neighbours 12 Ir at 2.69–2.75 Å
W ×3 at 0.6667 0.3333 0.3333; neighbours 6 W at 2.72 Å, 6 Ir at 2.73 Å
Volume 71.7 Å³ per formula unit, formation energy -25 kJ/mol
Same arrangement of atoms: RuRh4, Au4Zn, CrPt4, NbPd4

---

WIr
Space group P-6m2 (No. 187), 2 atoms in the conventional cell
Cell: a = 2.771 Å, c = 4.447 Å
Ir ×1 at 0.0000 0.0000 0.5000; neighbours 6 W at 2.74 Å, 6 Ir at 2.77 Å
W ×1 at 0.6667 0.3333 0.0000; neighbours 6 Ir at 2.74 Å, 6 W at 2.77 Å
Volume 29.6 Å³ per formula unit, formation energy -31 kJ/mol
Same arrangement of atoms: TmZr, BaNd, HfTi, AcTh

---

Y3Ir
Space group Pnma (No. 62), 16 atoms in the conventional cell
Cell: a = 7.274 Å, b = 9.140 Å, c = 6.399 Å
Y ×4 at 0.5359 0.2500 0.6261; neighbours 3 Ir at 2.75–3.91 Å, 12 Y at 3.48–4.03 Å
Y ×8 at 0.6750 0.0619 0.1733; neighbours 3 Ir at 2.86–3.19 Å, 11 Y at 3.44–4.03 Å
Ir ×4 at 0.8847 0.2500 0.4609; neighbours 9 Y at 2.75–3.91 Å
Volume 106.4 Å³ per formula unit, formation energy -204 kJ/mol

---

Y3Ir2
Space group I4/mcm (No. 140), 140 atoms in the conventional cell
Cell: a = 11.172 Å, c = 25.041 Å
Y ×32 at 0.5725 0.7061 0.4278; neighbours 6 Ir at 2.89–3.40 Å, 9 Y at 3.45–3.71 Å
Y ×32 at 0.7118 0.5784 0.3058; neighbours 6 Ir at 2.76–3.42 Å, 9 Y at 3.30–3.91 Å
Y ×8 at 0.3460 0.8460 0.5000; neighbours 5 Ir at 2.70–4.01 Å, 10 Y at 3.48–3.73 Å
Y ×8 at 0.0000 0.5000 0.3872; neighbours 6 Ir at 2.87–3.18 Å, 11 Y at 3.43–3.91 Å
Y ×4 at 0.0000 0.5000 0.2500; neighbours 4 Ir at 2.92 Å, 10 Y at 3.43–3.62 Å
Ir ×16 at 0.3185 0.8185 0.3937; neighbours 8 Y at 2.70–3.22 Å, 1 Ir at 3.27 Å
Ir ×16 at 0.1561 0.6561 0.3125; neighbours 10 Y at 2.92–3.42 Å, 1 Ir at 3.27 Å
Ir ×8 at 0.5923 0.0923 0.0000; neighbours 9 Y at 2.84–4.01 Å, 1 Ir at 2.92 Å
Ir ×8 at 0.5000 0.5000 0.3659; neighbours 8 Y at 2.89–2.94 Å, 2 Ir at 2.90–3.36 Å
Ir ×4 at 0.5000 0.5000 0.5000; neighbours 8 Y at 3.04 Å, 2 Ir at 3.36 Å
Ir ×4 at 0.5000 0.5000 0.2500; neighbours 8 Y at 2.88 Å, 2 Ir at 2.90 Å
Volume 111.6 Å³ per formula unit, formation energy -346 kJ/mol
Same arrangement of atoms: Er3Ir2, Y3Rh2, Er3Rh2

* * *

Relaxed crystal structures (±0.05 eV per atom)

### YIr
Space group Pm-3m (No. 221), 2 atoms in the conventional cell
Cell: a = 3.398 Å
Y ×1 at 0.5000 0.5000 0.5000; neighbours 8 Ir at 2.94 Å, 6 Y at 3.40 Å
Ir ×1 at 0.0000 0.0000 0.0000; neighbours 8 Y at 2.94 Å, 6 Ir at 3.40 Å
Volume 39.2 Å³ per formula unit, formation energy -1.53 eV per formula unit
Same arrangement of atoms: YbRh, MnRh, NiAl, VTc

### Y5Ir2
Space group C2/c (No. 15), 28 atoms in the conventional cell
Cell: a = 15.614 Å, b = 6.474 Å, c = 7.229 Å, β = 97.09 °
Y ×8 at 0.0919 0.8820 0.9189; neighbours 4 Ir at 2.76–4.03 Å, 12 Y at 3.44–4.18 Å
Y ×8 at 0.2198 0.4304 0.8165; neighbours 3 Ir at 2.85–3.02 Å, 11 Y at 3.41–4.18 Å
Y ×4 at 0.0000 0.4255 0.7500; neighbours 4 Ir at 2.88–2.93 Å, 10 Y at 3.41–3.94 Å
Ir ×8 at 0.1096 0.7154 0.5747; neighbours 9 Y at 2.76–4.03 Å
Volume 181.3 Å³ per formula unit, formation energy -4.21 eV per formula unit